Fe3P4O14 polymorphs (calculated, ±14 kJ/mol)

a) P-1, 251.8 Å³ per formula unit, energy above the lowest 137.5 kJ/mol; a = 5.767 Å, b = 6.631 Å, c = 7.348 Å, α = 74.5 °, β = 74.2 °, γ = 71.9 °
   Fe: 4 to 5 O at 1.88–2.12 Å
   P: 4 O at 1.48–1.60 Å
   O: 1 to 2 P at 1.48–1.60 Å, 0 to 2 Fe at 1.88–2.12 Å
b) Pnma, 276.6 Å³ per formula unit, energy above the lowest 0.0 kJ/mol; a = 8.937 Å, b = 12.196 Å, c = 10.151 Å
   Fe: 6 O at 1.90–2.12 Å
   P: 4 O at 1.48–1.60 Å
   O: 1 to 2 P at 1.48–1.60 Å, 0 to 2 Fe at 1.90–2.12 Å
c) P2_1/c, 241.0 Å³ per formula unit, energy above the lowest 39.4 kJ/mol; a = 7.157 Å, b = 7.744 Å, c = 9.280 Å, β = 110.4 °
   Fe: 6 O at 1.92–2.21 Å
   P: 4 O at 1.48–1.60 Å
   O: 1 to 2 P at 1.48–1.60 Å, 0 to 2 Fe at 1.92–2.21 Å

Li4Fe2P3O12 polymorphs (±7 meV/atom)

a) P-1, 221.2 Å³ per formula unit, energy above the lowest 4 meV/atom; a = 8.275 Å, b = 8.323 Å, c = 8.767 Å, α = 118.0 °, β = 90.4 °, γ = 119.2 °
   Li: 4 to 5 O at 1.90–2.42 Å
   Fe: 6 O at 1.99–2.18 Å
   P: 4 O at 1.53–1.54 Å
   O: 1 P at 1.53–1.54 Å, 1 to 2 Li at 1.90–2.42 Å, 1 Fe at 1.99–2.18 Å

b) P-1, 227.7 Å³ per formula unit, energy above the lowest 0 meV/atom; a = 8.213 Å, b = 8.307 Å, c = 8.988 Å, α = 90.8 °, β = 116.9 °, γ = 119.2 °
   Li: 3 to 4 O at 1.90–2.15 Å
   Fe: 6 O at 1.91–2.18 Å
   P: 4 O at 1.51–1.56 Å
   O: 1 P at 1.51–1.56 Å, 0 to 2 Li at 1.90–2.15 Å, 1 Fe at 1.91–2.18 Å

c) P2_1/c, 227.9 Å³ per formula unit, energy above the lowest 4 meV/atom; a = 8.744 Å, b = 8.597 Å, c = 14.880 Å, β = 125.4 °
   Li: 4 to 5 O at 1.85–2.20 Å
   Fe: 6 O at 1.89–2.42 Å
   P: 4 O at 1.49–1.56 Å
   O: 1 P at 1.49–1.56 Å, 1 Fe at 1.89–2.42 Å, 0 to 3 Li at 1.85–2.20 Å